Mixtures of solids and their lowest-energy products at 0 K (calculated)

SmN + In: no products of lower energy found
TlI + NbI5: no products of lower energy found
3 PtS + 3 Al -> Pt3Al + Al2S3   -664 ± 30 kJ/mol
As2Se3 + ReSe2: no products of lower energy found

NiI2 + Sr = Ni + SrI2   −470 ± 8 kJ/mol
PmBr3 + Tl: no products of lower energy found
Li2Se + Pt: no products of lower energy found
6 HI + 2 Ir = 3 H2 + 2 IrI3   −140 ± 70 kJ/mol
Gd2Se3 + Pd: no products of lower energy found
SnCl4 + AlCl3: no products of lower energy found
SbBr3 + SmBr3: no products of lower energy found
PrF3 + CaF2: no products of lower energy found
PdBr2 + TbBr3: no products of lower energy found
YCl3 + Ru: no products of lower energy found

CrTe3 + 2 Dy = Cr + Dy2Te3   -169 ± 5 kcal/mol
ReCl4 + ThCl4: no products of lower energy found

SnCl2 + Mo: no products of lower energy found

CsBr + FeBr2 ⟶ CsFeBr3
Formation energies (eV): CsBr -4.146; FeBr2 -2.426; CsFeBr3 -6.912.
ΔE = 1×(-6.912) − 1×(-4.146) − 1×(-2.426) ≈ -0.34 ± 0.04 eV

3 Tl2Te3 + PtTe ⟶ 2 Te + PtTe2 + 6 TlTe
Formation energies (eV): Tl2Te3 -0.8418; PtTe -0.6149; Te 0.0000; PtTe2 -1.1814; TlTe -0.4240.
ΔE = 2×(0.0000) + 1×(-1.1814) + 6×(-0.4240) − 3×(-0.8418) − 1×(-0.6149) ≈ -0.59 ± 0.7 eV

3 AsF3 + 2 IrF3 → 2 Ir + 3 AsF5   -1.38 ± 0.4 eV
MnS + W: no products of lower energy found
Tm2S3 + Pm2S3: no products of lower energy found
HoI3 + MnI2: no products of lower energy found
MnF2 + XeF6 → MnF4 + XeF4   -1.77 ± 0.07 eV
PtCl2 + HoCl3: no products of lower energy found
Na2Te + Tm: no products of lower energy found
CaS + SrS: no products of lower energy found

Er2O3 + ZnO: no products of lower energy found

HfF4 + Nb: no products of lower energy found

RuCl3 + ErCl3: no products of lower energy found

4 NH3 + 6 Ca -> 3 CaH2 + CaH4N2 + 2 CaHN
Formation energies (kcal/mol): NH3 -28.4; Ca 0.0; CaH2 -44.0; CaH4N2 -102.3; CaHN -55.8.
ΔE = 3×(-44.0) + 1×(-102.3) + 2×(-55.8) − 4×(-28.4) − 6×(0.0) ≈ -232 ± 40 kcal/mol